## Crystal structures (computed, ±0.03 eV per atom)

Al2S3
Space group P6_1 (No. 169), 30 atoms in the conventional cell
Cell: a = 6.477 Å, c = 17.056 Å
Al ×6 at 0.6593 0.0119 0.5491
Al ×6 at 0.6990 0.0043 0.1841
S ×6 at 0.3415 0.3380 0.3483
S ×6 at 0.6650 0.9523 0.0402
S ×6 at 0.6486 0.6937 0.4957
Volume 103.3 Å³ per formula unit, formation energy -6.55 eV per formula unit
Same arrangement of atoms: In2Se3

Al2S3
Space group I4_1/amd (No. 141), 80 atoms in the conventional cell, origin choice 2
Cell: a = 6.999 Å, c = 29.736 Å
Al ×8 at 0.5000 0.7500 0.5453
Al ×16 at 0.5000 0.9790 0.6681
Al ×8 at 0.5000 0.5000 0.0000
S ×16 at 0.5000 0.9926 0.7495
S ×16 at 0.7700 0.2500 0.8368
S ×16 at 0.0000 0.0111 0.5784
Volume 91.0 Å³ per formula unit, formation energy -6.61 eV per formula unit
Same arrangement of atoms: In2S3

ZnAl2Se2S2
Space group Pm (No. 6), 7 atoms in the conventional cell
Cell: a = 6.220 Å, b = 3.735 Å, c = 6.775 Å, β = 90.57 °
Al ×1 at 0.5280 0.5000 0.8295
Al ×1 at 0.9665 0.5000 0.1495
Zn ×1 at 0.5177 0.0000 0.3509
Se ×1 at 0.3649 0.5000 0.1579
Se ×1 at 0.3552 0.0000 0.6732
S ×1 at 0.8905 0.0000 0.3330
S ×1 at 0.8772 0.5000 0.8393
Volume 157.4 Å³ per formula unit, formation energy -7.69 eV per formula unit

Sm9AlSi3S21
Space group R3 (No. 146), 204 atoms in the conventional cell
Cell: a = 17.236 Å, c = 16.881 Å
Sm ×9 at 0.5006 0.1355 0.4763
Sm ×9 at 0.1701 0.4660 0.4840
Sm ×9 at 0.8465 0.8116 0.4794
Sm ×9 at 0.1635 0.1999 0.6445
Sm ×9 at 0.1652 0.1991 0.3167
Sm ×9 at 0.8209 0.5217 0.3117
Al ×3 at 0.0000 0.0000 0.2356
Al ×3 at 0.0000 0.0000 0.7357
Si ×9 at 0.6693 0.6656 0.6182
Si ×9 at 0.6665 0.0026 0.4515
S ×9 at 0.8550 0.9739 0.4847
S ×9 at 0.8716 0.9796 0.1590
S ×9 at 0.8680 0.9740 0.8137
S ×9 at 0.4774 0.6925 0.6508
S ×9 at 0.1295 0.0232 0.6594
S ×9 at 0.1312 0.0232 0.3135
S ×9 at 0.6717 0.6734 0.4084
S ×9 at 0.6617 0.9976 0.5750
S ×9 at 0.7733 0.6483 0.5693
S ×9 at 0.7685 0.6477 0.2353
S ×9 at 0.0964 0.3061 0.5710
S ×9 at 0.2328 0.3584 0.7356
S ×9 at 0.2357 0.3577 0.4035
S ×9 at 0.8936 0.6824 0.4032
Volume 723.9 Å³ per formula unit, formation energy -65.77 eV per formula unit
Same arrangement of atoms: Y9AlGe3S21, Sm9InSi3S21, La9InSi3S21

* * *

Tl3Al7S12
Space group P2_1 (No. 4), 44 atoms in the conventional cell
Cell: a = 9.019 Å, b = 12.311 Å, c = 9.517 Å, β = 95.87 °
Al ×2 at 0.5335 0.2845 0.9705; neighbours 4 S at 2.22–2.30 Å
Al ×2 at 0.7868 0.7668 0.8035; neighbours 4 S at 2.21–2.28 Å
Al ×2 at 0.1941 0.3717 0.8226; neighbours 4 S at 2.22–2.30 Å
Al ×2 at 0.9806 0.7659 0.5180; neighbours 4 S at 2.23–2.30 Å
Al ×2 at 0.1658 0.6724 0.8261; neighbours 4 S at 2.22–2.31 Å
Al ×2 at 0.5179 0.5387 0.7967; neighbours 4 S at 2.21–2.29 Å
Al ×2 at 0.8682 0.5119 0.6384; neighbours 4 S at 2.20–2.31 Å
Tl ×2 at 0.5427 0.2498 0.5229; neighbours 5 S at 3.05–3.45 Å
Tl ×2 at 0.6204 0.0279 0.7646; neighbours 5 S at 2.96–3.56 Å
Tl ×2 at 0.1207 0.0295 0.8352; neighbours 6 S at 3.01–3.45 Å
S ×2 at 0.4279 0.9622 0.9942; neighbours 2 Al at 2.21–2.24 Å, 2 Tl at 3.04–3.13 Å
S ×2 at 0.7502 0.2038 0.9503; neighbours 2 Al at 2.22 Å, 1 Tl at 2.96 Å
S ×2 at 0.8282 0.3115 0.3221; neighbours 2 Al at 2.22–2.25 Å, 2 Tl at 3.13–3.45 Å
S ×2 at 0.9247 0.6125 0.8418; neighbours 3 Al at 2.28–2.31 Å, 1 Tl at 3.31 Å
S ×2 at 0.0312 0.8427 0.3073; neighbours 3 Al at 2.30 Å
S ×2 at 0.2319 0.3311 0.4147; neighbours 2 Al at 2.21–2.23 Å, 2 Tl at 3.05–3.32 Å
S ×2 at 0.9768 0.5893 0.4674; neighbours 2 Al at 2.20–2.23 Å, 1 Tl at 3.01 Å
S ×2 at 0.1443 0.3988 0.0456; neighbours 2 Al at 2.22–2.24 Å, 2 Tl at 3.08–3.19 Å
S ×2 at 0.6394 0.7425 0.2063; neighbours 2 Al at 2.22 Å, 3 Tl at 3.20–3.56 Å
S ×2 at 0.2714 0.5276 0.7240; neighbours 3 Al at 2.26–2.28 Å
S ×2 at 0.5447 0.7228 0.8216; neighbours 3 Al at 2.27–2.30 Å, 1 Tl at 3.31 Å
S ×2 at 0.6211 0.4931 0.6025; neighbours 2 Al at 2.22 Å, 1 Tl at 3.15 Å
Volume 525.6 Å³ per formula unit, formation energy -25.78 eV per formula unit

---

AlV4S8
Space group F-43m (No. 216), 52 atoms in the conventional cell
Cell: a = 9.592 Å
Al ×4 at 0.7500 0.7500 0.2500; neighbours 4 S at 2.25 Å
V ×16 at 0.8551 0.1449 0.3551; neighbours 6 S at 2.28–2.52 Å, 3 V at 2.85 Å
S ×16 at 0.6201 0.3799 0.1201; neighbours 3 V at 2.28 Å
S ×16 at 0.6148 0.3852 0.6148; neighbours 1 Al at 2.25 Å, 3 V at 2.52 Å
Volume 220.7 Å³ per formula unit, formation energy -15.06 eV per formula unit

---

Zn2Al2S5
Space group P6_3mc (No. 186), 18 atoms in the conventional cell
Cell: a = 3.696 Å, c = 28.970 Å
Al ×2 at 0.0000 0.0000 0.8117; neighbours 6 S at 2.42–2.51 Å
Al ×2 at 0.3333 0.6667 0.5770; neighbours 4 S at 2.25–2.28 Å
Zn ×2 at 0.3333 0.6667 0.9358; neighbours 4 S at 2.27–2.45 Å
Zn ×2 at 0.6667 0.3333 0.6888; neighbours 4 S at 2.25–2.34 Å
S ×2 at 0.6667 0.3333 0.9629; neighbours 3 Zn at 2.27 Å
S ×2 at 0.3333 0.6667 0.8513; neighbours 3 Al at 2.42 Å, 1 Zn at 2.45 Å
S ×2 at 0.6667 0.3333 0.7663; neighbours 1 Zn at 2.25 Å, 3 Al at 2.51 Å
S ×2 at 0.3333 0.6667 0.6556; neighbours 1 Al at 2.28 Å, 3 Zn at 2.34 Å
S ×2 at 0.6667 0.3333 0.5525; neighbours 3 Al at 2.25 Å
Volume 171.4 Å³ per formula unit, formation energy -9.92 eV per formula unit